## Relaxed crystal structure (calculated, machine-learned potential, ±0.03 eV/atom)

### Rb2TiSi3O9
Space group P6_3/m (No. 176), 30 atoms in the conventional cell
Cell: a = 6.857 Å, c = 9.935 Å
Rb ×4 at 0.6667 0.3333 0.9415
Ti ×2 at 0.0000 0.0000 0.0000
Si ×6 at 0.7579 0.1356 0.2500
O ×12 at 0.2143 0.9686 0.8874
O ×6 at 0.0837 0.5890 0.7500
Volume 202.3 Å³ per formula unit, formation energy -3.069 eV/atom
Same arrangement of atoms: Rb2SnSi3O9, Cs2ZrSi3O9, Cs2TiGe3O9, Cs2SnGe3O9